Crystal structures (calculated, ±0.05 eV per atom)

Ni9S8
Space group C222 (No. 21), 68 atoms in the conventional cell
Cell: a = 9.264 Å, b = 11.162 Å, c = 9.372 Å
Ni ×8 at 0.1256 0.5882 0.8743
Ni ×2 at 0.0000 0.5000 0.5000
Ni ×4 at 0.0000 0.0000 0.7152
Ni ×4 at 0.7217 0.5000 0.5000
Ni ×2 at 0.0000 0.0000 0.0000
Ni ×8 at 0.8732 0.1830 0.6220
Ni ×4 at 0.7500 0.7500 0.7718
Ni ×4 at 0.0000 0.2360 0.0000
S ×8 at 0.8816 0.8480 0.6192
S ×8 at 0.3665 0.6171 0.8605
S ×8 at 0.1319 0.6165 0.6357
S ×8 at 0.1193 0.3804 0.8858
Volume 242.3 Å³ per formula unit, formation energy -8.00 eV per formula unit

Ca2MnP2O10
Space group P-1 (No. 2), 15 atoms in the conventional cell
Cell: a = 5.138 Å, b = 5.685 Å, c = 6.688 Å, α = 90.28 °, β = 100.26 °, γ = 106.36 °
Ca ×2 at 0.7051 0.4196 0.7357
Mn ×1 at 0.0000 0.0000 0.0000
P ×2 at 0.3781 0.7952 0.7678
O ×2 at 0.4194 0.0428 0.6887
O ×2 at 0.3120 0.5794 0.6141
O ×2 at 0.6377 0.7677 0.9228
O ×2 at 0.1388 0.7386 0.8977
O ×2 at 0.9720 0.1226 0.7758
Volume 184.2 Å³ per formula unit, formation energy -36.97 eV per formula unit

VH4NO3
Space group Pbcm (No. 57), 36 atoms in the conventional cell
Cell: a = 4.826 Å, b = 11.713 Å, c = 5.806 Å
V ×4 at 0.4619 0.1739 0.2500
H ×4 at 0.7496 0.4591 0.2500
H ×4 at 0.1030 0.4668 0.2500
H ×8 at 0.9363 0.3615 0.3920
N ×4 at 0.9329 0.4131 0.2500
O ×4 at 0.1230 0.1707 0.2500
O ×4 at 0.5723 0.0400 0.2500
O ×4 at 0.5838 0.2500 0.0000
Volume 82.1 Å³ per formula unit, formation energy -11.65 eV per formula unit

Na4Al3Si3ClO16
Space group P1 (No. 1), 54 atoms in the conventional cell
Cell: a = 9.031 Å, b = 9.041 Å, c = 9.057 Å, α = 89.33 °, β = 89.86 °, γ = 89.60 °
Na ×1 at 0.2116 0.2106 0.7858
Na ×1 at 0.2500 0.7399 0.2506
Na ×1 at 0.2994 0.2972 0.2994
Na ×1 at 0.2551 0.7303 0.7368
Na ×1 at 0.7198 0.7239 0.2728
Na ×1 at 0.6982 0.2889 0.7016
Na ×1 at 0.8056 0.1772 0.1884
Na ×1 at 0.7948 0.7949 0.7992
Al ×1 at 0.9934 0.4990 0.2498
Al ×1 at 0.2503 0.9979 0.5019
Al ×1 at 0.5009 0.2473 0.9989
Al ×1 at 0.4998 0.7465 0.0029
Al ×1 at 0.7508 0.9986 0.5020
Al ×1 at 0.9974 0.4941 0.7504
Si ×1 at 0.9991 0.7466 0.4957
Si ×1 at 0.9958 0.2483 0.5064
Si ×1 at 0.2486 0.4974 0.0004
Si ×1 at 0.4994 0.9981 0.7524
Si ×1 at 0.5026 0.9980 0.2521
Si ×1 at 0.7495 0.4926 0.9993
Cl ×1 at 0.0266 0.9484 0.9970
Cl ×1 at 0.4926 0.5140 0.4987
O ×1 at 0.0424 0.6359 0.6292
O ×1 at 0.0436 0.3580 0.3720
O ×1 at 0.1455 0.8438 0.4582
O ×1 at 0.1414 0.1503 0.5447
O ×1 at 0.1475 0.5357 0.1421
O ×1 at 0.1551 0.4555 0.8548
O ×1 at 0.3509 0.3571 0.0461
O ×1 at 0.3425 0.6455 0.9644
O ×1 at 0.3611 0.0431 0.3513
O ×1 at 0.3554 0.9549 0.6570
O ×1 at 0.3910 0.5385 0.3771
O ×1 at 0.4604 0.8522 0.1586
O ×1 at 0.4532 0.1417 0.8477
O ×1 at 0.5480 0.1392 0.1514
O ×1 at 0.5462 0.8571 0.8532
O ×1 at 0.4490 0.6007 0.6225
O ×1 at 0.6400 0.5531 0.4539
O ×1 at 0.4898 0.3586 0.5378
O ×1 at 0.6467 0.9536 0.3488
O ×1 at 0.6428 0.0425 0.6543
O ×1 at 0.6490 0.6328 0.0473
O ×1 at 0.6547 0.3508 0.9481
O ×1 at 0.8463 0.4421 0.1420
O ×1 at 0.8474 0.5452 0.8588
O ×1 at 0.8597 0.8462 0.5472
O ×1 at 0.8555 0.1526 0.4537
O ×1 at 0.8703 0.9359 0.0464
O ×1 at 0.0444 0.1018 0.9414
O ×1 at 0.9557 0.6611 0.3453
O ×1 at 0.9485 0.3364 0.6536
O ×1 at 0.0832 0.1622 0.2086
O ×1 at 0.0444 0.8494 0.8692
Volume 369.7 Å³ per formula unit, formation energy -68.82 eV per formula unit